## Crystal structure (computed, machine-learned potential, ±0.05 eV per atom)

Pr2CdSn
Space group Fm-3m (No. 225), 16 atoms in the conventional cell
Cell: a = 7.622 Å
Pr ×8 at 0.7500 0.2500 0.7500
Cd ×4 at 0.5000 0.5000 0.5000
Sn ×4 at 0.5000 0.5000 0.0000
Volume 110.7 Å³ per formula unit, formation energy -2.54 eV per formula unit
Same arrangement of atoms: Ac2PdGe, Y2ZnTl, LiLu2Pt, BeLu2Os